Relaxed crystal structures (computed, from a machine-learned potential, ±0.7 kcal/mol per atom)

LiTaGeO5
Space group C2/c (No. 15), 32 atoms in the conventional cell
Cell: a = 7.568 Å, b = 8.075 Å, c = 7.462 Å, β = 119.56 °
Li ×4 at 0.5000 0.8081 0.2500; neighbours 5 O at 1.94–2.37 Å
Ta ×4 at 0.5000 0.5000 0.0000; neighbours 6 O at 1.95–1.99 Å
Ge ×4 at 0.5000 0.8613 0.7500; neighbours 4 O at 1.74 Å
O ×8 at 0.4987 0.7381 0.5581; neighbours 1 Ge at 1.74 Å, 1 Ta at 1.97 Å, 1 Li at 2.37 Å
O ×8 at 0.3016 0.9962 0.1512; neighbours 1 Ge at 1.74 Å, 1 Ta at 1.99 Å, 1 Li at 2.00 Å
O ×4 at 0.5000 0.5682 0.2500; neighbours 1 Li at 1.94 Å, 2 Ta at 1.95 Å
Volume 99.2 Å³ per formula unit, formation energy -476 kcal/mol

Li3V2Ge2O10
Space group C2/m (No. 12), 68 atoms in the conventional cell
Cell: a = 9.168 Å, b = 9.141 Å, c = 8.941 Å, β = 90.34 °
Li ×2 at 0.5000 0.5000 0.5000; neighbours 6 O at 2.00–2.43 Å
Li ×4 at 0.2500 0.7500 0.0000; neighbours 4 O at 1.99–2.02 Å
Li ×4 at 0.7500 0.2500 0.5000; neighbours 4 O at 1.95–2.05 Å
Li ×2 at 0.0000 0.5000 0.0000; neighbours 6 O at 2.02–2.39 Å
V ×4 at 0.2664 0.5000 0.8152; neighbours 6 O at 1.60–2.66 Å
V ×4 at 0.2475 0.5000 0.2937; neighbours 5 O at 1.64–1.97 Å
Ge ×8 at 0.0021 0.7454 0.7456; neighbours 4 O at 1.72–1.79 Å
O ×8 at 0.8945 0.1411 0.3664; neighbours 1 Ge at 1.73 Å, 1 V at 1.97 Å, 2 Li at 2.00–2.05 Å
O ×4 at 0.7619 0.5000 0.8892; neighbours 2 V at 1.64–2.66 Å, 1 Li at 2.39 Å
O ×4 at 0.7288 0.5000 0.3637; neighbours 1 V at 1.60 Å, 1 Li at 2.43 Å
O ×8 at 0.8896 0.8528 0.8661; neighbours 1 Ge at 1.79 Å, 1 V at 1.81 Å, 1 Li at 1.99 Å
O ×8 at 0.8902 0.6395 0.1338; neighbours 1 Ge at 1.75 Å, 1 V at 1.98 Å, 2 Li at 2.02 Å
O ×8 at 0.1162 0.3526 0.3651; neighbours 1 Ge at 1.72 Å, 1 V at 1.92 Å, 1 Li at 1.95 Å
Volume 187.3 Å³ per formula unit, formation energy -893 kcal/mol